# Relaxed crystal structure (calculated, ±3 kJ/mol per atom)

Li4Mn2Si4O13
Space group Pna2_1 (No. 33), 92 atoms in the conventional cell
Cell: a = 13.662 Å, b = 4.853 Å, c = 14.058 Å
Li ×4 at 0.0464 0.6756 0.7759; neighbours 3 O at 1.91–1.95 Å
Li ×4 at 0.1085 0.1833 0.0693; neighbours 4 O at 1.95–2.30 Å
Li ×4 at 0.1387 0.1626 0.8868; neighbours 5 O at 1.94–2.44 Å
Li ×4 at 0.2005 0.7563 0.1655; neighbours 4 O at 1.90–2.40 Å
Mn ×4 at 0.0736 0.8461 0.3756; neighbours 6 O at 1.89–2.26 Å
Mn ×4 at 0.1777 0.6811 0.5788; neighbours 6 O at 1.86–2.28 Å
Si ×4 at 0.0189 0.6679 0.9965; neighbours 4 O at 1.60–1.67 Å
Si ×4 at 0.0700 0.1881 0.6799; neighbours 4 O at 1.61–1.67 Å
Si ×4 at 0.1795 0.3465 0.2752; neighbours 4 O at 1.61–1.67 Å
Si ×4 at 0.2280 0.6804 0.9567; neighbours 4 O at 1.60–1.67 Å
O ×4 at 0.0268 0.9657 0.9475; neighbours 1 Si at 1.60 Å, 1 Mn at 1.93 Å, 2 Li at 1.99–2.30 Å
O ×4 at 0.0482 0.2747 0.7881; neighbours 1 Si at 1.61 Å, 2 Li at 1.94–1.95 Å, 1 Mn at 2.15 Å
O ×4 at 0.0240 0.7154 0.1120; neighbours 2 Si at 1.64–1.67 Å
O ×4 at 0.0671 0.5397 0.4681; neighbours 1 Si at 1.60 Å, 2 Mn at 1.98–2.28 Å
O ×4 at 0.0838 0.8608 0.6615; neighbours 1 Si at 1.62 Å, 1 Li at 1.91 Å, 1 Mn at 1.94 Å
O ×4 at 0.0831 0.1740 0.3028; neighbours 1 Si at 1.61 Å, 1 Mn at 1.90 Å, 1 Li at 1.95 Å
O ×4 at 0.1239 0.5069 0.9734; neighbours 2 Si at 1.67 Å, 2 Li at 2.08 Å
O ×4 at 0.1662 0.3572 0.6483; neighbours 1 Si at 1.61 Å, 1 Mn at 1.86 Å, 1 Li at 1.90 Å
O ×4 at 0.1683 0.6738 0.2977; neighbours 1 Si at 1.63 Å, 1 Mn at 1.89 Å, 1 Li at 1.95 Å
O ×4 at 0.1851 0.9770 0.4858; neighbours 1 Si at 1.60 Å, 2 Mn at 1.94–2.26 Å
O ×4 at 0.2266 0.7453 0.8423; neighbours 2 Si at 1.64–1.67 Å, 1 Li at 2.44 Å
O ×4 at 0.2013 0.3220 0.1631; neighbours 1 Si at 1.61 Å, 2 Li at 1.95–2.11 Å, 1 Mn at 2.15 Å
O ×4 at 0.2171 0.9694 0.0123; neighbours 1 Si at 1.61 Å, 3 Li at 1.98–2.40 Å, 1 Mn at 2.00 Å
Volume 233.0 Å³ per formula unit, formation energy -6044 kJ/mol


# Relaxed crystal structure (±0.03 eV per atom)

LiNi2V4O12
Space group P1 (No. 1), 19 atoms in the conventional cell
Cell: a = 5.620 Å, b = 6.617 Å, c = 6.751 Å, α = 81.83 °, β = 75.63 °, γ = 72.49 °
Li ×1 at 0.1961 0.3148 0.7664; neighbours 5 O at 2.02–2.44 Å
V ×1 at 0.7506 0.6403 0.7983; neighbours 4 O at 1.69–1.76 Å
V ×1 at 0.2112 0.8576 0.6056; neighbours 5 O at 1.66–2.24 Å
V ×1 at 0.7614 0.2084 0.3918; neighbours 4 O at 1.66–1.78 Å
V ×1 at 0.2443 0.4064 0.2176; neighbours 4 O at 1.62–1.82 Å
Ni ×1 at 0.7712 0.1038 0.9209; neighbours 6 O at 1.97–2.18 Å
Ni ×1 at 0.2766 0.9449 0.0793; neighbours 6 O at 1.98–2.14 Å
O ×1 at 0.6546 0.8360 0.9676; neighbours 1 V at 1.72 Å, 2 Ni at 2.01–2.03 Å
O ×1 at 0.7990 0.3942 0.9185; neighbours 1 V at 1.69 Å, 1 Ni at 1.97 Å, 1 Li at 2.15 Å
O ×1 at 0.1590 0.0165 0.8184; neighbours 1 V at 1.81 Å, 2 Ni at 1.98–2.04 Å, 1 Li at 2.02 Å
O ×1 at 0.5335 0.6748 0.6529; neighbours 2 V at 1.69–1.93 Å
O ×1 at 0.8145 0.0675 0.6125; neighbours 2 V at 1.68–2.24 Å, 1 Ni at 2.08 Å
O ×1 at 0.0622 0.6294 0.6583; neighbours 2 V at 1.76–1.89 Å, 1 Li at 2.08 Å
O ×1 at 0.9292 0.4055 0.3386; neighbours 2 V at 1.76–1.78 Å
O ×1 at 0.3040 0.9520 0.3672; neighbours 1 V at 1.66 Å, 1 Ni at 2.00 Å
O ×1 at 0.4341 0.3298 0.4119; neighbours 2 V at 1.75–1.82 Å, 1 Li at 2.44 Å
O ×1 at 0.8725 0.0498 0.2001; neighbours 1 V at 1.66 Å, 2 Ni at 2.05–2.14 Å
O ×1 at 0.2406 0.6467 0.1233; neighbours 1 V at 1.62 Å, 1 Ni at 2.02 Å
O ×1 at 0.3603 0.2418 0.0208; neighbours 1 V at 1.71 Å, 1 Li at 2.08 Å, 2 Ni at 2.12–2.18 Å
Volume 231.3 Å³ per formula unit, formation energy −40.60 eV per formula unit